Crystal structures (computed, ±0.05 eV/atom)

### Li4V2SiP2O12
Space group Pc (No. 7), 84 atoms in the conventional cell
Cell: a = 8.352 Å, b = 8.816 Å, c = 12.282 Å, β = 92.88 °
Li ×2 at 0.6730 0.7834 0.7343; neighbours 4 O at 1.91–2.27 Å
Li ×2 at 0.2877 0.5777 0.7236; neighbours 3 O at 1.91–2.04 Å
Li ×2 at 0.2425 0.3954 0.5095; neighbours 6 O at 2.04–2.43 Å
Li ×2 at 0.3975 0.2254 0.7791; neighbours 4 O at 2.03–2.20 Å
Li ×2 at 0.0799 0.6396 0.3138; neighbours 4 O at 1.91–2.20 Å
Li ×2 at 0.9497 0.1262 0.1705; neighbours 4 O at 1.96–2.43 Å
Li ×2 at 0.7479 0.9157 0.9952; neighbours 4 O at 1.95–2.17 Å
Li ×2 at 0.7666 0.1272 0.7618; neighbours 3 O at 1.86–1.94 Å
V ×2 at 0.5264 0.5033 0.8922; neighbours 6 O at 1.85–2.09 Å
V ×2 at 0.0233 0.0057 0.8906; neighbours 6 O at 1.93–2.07 Å
V ×2 at 0.9647 0.5048 0.6097; neighbours 6 O at 1.92–2.08 Å
V ×2 at 0.4678 0.0058 0.6112; neighbours 6 O at 1.89–2.10 Å
Si ×2 at 0.7460 0.2102 0.0012; neighbours 4 O at 1.60–1.65 Å
Si ×2 at 0.0939 0.1473 0.6426; neighbours 4 O at 1.61–1.63 Å
P ×2 at 0.2438 0.7109 0.4949; neighbours 4 O at 1.50–1.56 Å
P ×2 at 0.9052 0.6431 0.8529; neighbours 4 O at 1.51–1.55 Å
P ×2 at 0.5852 0.3701 0.6450; neighbours 4 O at 1.50–1.55 Å
P ×2 at 0.4027 0.8609 0.8619; neighbours 4 O at 1.51–1.55 Å
O ×2 at 0.3769 0.6870 0.8498; neighbours 1 P at 1.55 Å, 2 Li at 1.94–2.42 Å, 1 V at 2.09 Å
O ×2 at 0.7236 0.6160 0.8444; neighbours 1 P at 1.53 Å, 1 Li at 2.03 Å, 1 V at 2.03 Å
O ×2 at 0.1882 0.5960 0.5811; neighbours 1 P at 1.55 Å, 2 Li at 1.91–2.04 Å, 1 V at 2.08 Å
O ×2 at 0.3143 0.3855 0.9021; neighbours 1 P at 1.56 Å, 1 V at 2.06 Å, 3 Li at 2.20–2.43 Å
O ×2 at 0.9823 0.5981 0.9623; neighbours 1 P at 1.51 Å, 1 V at 2.04 Å, 1 Li at 2.22 Å
O ×2 at 0.8804 0.7028 0.5780; neighbours 1 Si at 1.62 Å, 1 V at 1.92 Å, 1 Li at 1.96 Å
O ×2 at 0.1020 0.2142 0.9335; neighbours 1 P at 1.52 Å, 1 Li at 1.96 Å, 1 V at 2.01 Å
O ×2 at 0.6275 0.6749 0.4363; neighbours 1 Si at 1.60 Å, 1 V at 1.85 Å
O ×2 at 0.0976 0.6697 0.1572; neighbours 1 Si at 1.62 Å, 2 Li at 1.95–2.30 Å, 1 V at 1.97 Å
O ×2 at 0.0000 0.5547 0.7694; neighbours 1 P at 1.54 Å, 1 Li at 1.91 Å, 1 V at 2.02 Å
O ×2 at 0.4875 0.4453 0.7346; neighbours 1 P at 1.55 Å, 1 V at 2.01 Å, 2 Li at 2.04–2.16 Å
O ×2 at 0.4915 0.4066 0.5387; neighbours 1 P at 1.52 Å, 1 V at 2.00 Å, 1 Li at 2.10 Å
O ×2 at 0.9882 0.0762 0.7380; neighbours 1 Si at 1.63 Å, 2 Li at 1.94–1.99 Å, 1 V at 1.98 Å
O ×2 at 0.7577 0.4189 0.6445; neighbours 1 P at 1.50 Å, 1 V at 1.95 Å
O ×2 at 0.2824 0.1058 0.6574; neighbours 1 Si at 1.62 Å, 1 V at 1.89 Å, 1 Li at 2.03 Å
O ×2 at 0.8071 0.0917 0.9101; neighbours 1 Si at 1.63 Å, 2 Li at 1.86–1.95 Å, 1 V at 1.98 Å
O ×2 at 0.0047 0.0802 0.5340; neighbours 1 Si at 1.61 Å, 1 V at 1.93 Å, 1 Li at 2.17 Å
O ×2 at 0.5875 0.1985 0.6741; neighbours 1 P at 1.55 Å, 2 Li at 1.91–2.11 Å, 1 V at 2.10 Å
O ×2 at 0.5035 0.8961 0.9670; neighbours 1 P at 1.54 Å, 1 V at 2.01 Å, 1 Li at 2.06 Å
O ×2 at 0.2417 0.9379 0.8634; neighbours 1 P at 1.51 Å, 1 V at 1.96 Å
O ×2 at 0.5002 0.9151 0.7661; neighbours 1 P at 1.54 Å, 1 Li at 1.91 Å, 1 V at 2.07 Å
O ×2 at 0.3585 0.1806 0.0507; neighbours 1 P at 1.50 Å, 1 V at 2.00 Å
O ×2 at 0.9162 0.1869 0.3235; neighbours 1 P at 1.55 Å, 2 Li at 1.99–2.27 Å, 1 V at 2.07 Å
O ×2 at 0.6763 0.9032 0.5950; neighbours 1 Si at 1.65 Å, 1 V at 1.98 Å, 3 Li at 2.01–2.43 Å
Volume 225.8 Å³ per formula unit, formation energy -2.647 eV/atom

### K2NaMoI6
Space group Fm-3m (No. 225), 40 atoms in the conventional cell
Cell: a = 11.604 Å
K ×8 at 0.2500 0.2500 0.7500; neighbours 12 I at 4.10 Å
Na ×4 at 0.0000 0.0000 0.5000; neighbours 6 I at 3.03 Å
Mo ×4 at 0.0000 0.5000 0.5000; neighbours 6 I at 2.77 Å
I ×24 at 0.7391 0.0000 0.5000; neighbours 1 Mo at 2.77 Å, 1 Na at 3.03 Å, 4 K at 4.10 Å
Volume 390.7 Å³ per formula unit, formation energy -0.990 eV/atom

### MgSm2Pd2
Space group P4/mbm (No. 127), 10 atoms in the conventional cell
Cell: a = 7.666 Å, c = 3.860 Å
Sm ×4 at 0.1692 0.6692 0.5000; neighbours 6 Pd at 2.89–3.02 Å, 4 Mg at 3.44 Å, 7 Sm at 3.67–4.03 Å
Mg ×2 at 0.5000 0.5000 0.0000; neighbours 4 Pd at 3.00 Å, 8 Sm at 3.44 Å
Pd ×4 at 0.6322 0.1322 0.0000; neighbours 1 Pd at 2.87 Å, 6 Sm at 2.89–3.02 Å, 2 Mg at 3.00 Å
Volume 113.4 Å³ per formula unit, formation energy -0.736 eV/atom

### PrFeAsO
Space group P4/nmm (No. 129), 8 atoms in the conventional cell, origin choice 2
Cell: a = 3.964 Å, c = 8.476 Å
Pr ×2 at 0.2500 0.2500 0.8583; neighbours 4 O at 2.32 Å, 4 As at 3.29 Å, 4 Fe at 3.63 Å
Fe ×2 at 0.2500 0.7500 0.5000; neighbours 4 As at 2.38 Å, 4 Fe at 2.80 Å, 4 Pr at 3.63 Å
As ×2 at 0.2500 0.2500 0.3445; neighbours 4 Fe at 2.38 Å, 4 Pr at 3.29 Å
O ×2 at 0.2500 0.7500 0.0000; neighbours 4 Pr at 2.32 Å
Volume 66.6 Å³ per formula unit, formation energy -1.959 eV/atom

### Ba3V2N4
Space group Imma (No. 74), 36 atoms in the conventional cell
Cell: a = 5.812 Å, b = 15.819 Å, c = 7.759 Å
Ba ×8 at 0.0000 0.1126 0.5689; neighbours 5 N at 2.72–2.96 Å
Ba ×4 at 0.0000 0.7500 0.9198; neighbours 6 N at 3.03–3.18 Å
V ×8 at 0.5000 0.9573 0.6424; neighbours 4 N at 1.85–1.94 Å, 1 V at 2.59 Å
N ×8 at 0.5000 0.0768 0.5879; neighbours 2 V at 1.87–1.94 Å, 4 Ba at 2.72–3.03 Å
N ×8 at 0.2500 0.9082 0.7500; neighbours 2 V at 1.85 Å, 4 Ba at 2.89–3.18 Å
Volume 178.3 Å³ per formula unit, formation energy -0.904 eV/atom

### Hf6PtAl2
Space group P-62m (No. 189), 9 atoms in the conventional cell
Cell: a = 7.890 Å, c = 3.339 Å
Hf ×3 at 0.0000 0.7330 0.5000; neighbours 2 Pt at 2.69 Å, 2 Al at 2.93 Å, 10 Hf at 3.13–3.65 Å
Hf ×3 at 0.0000 0.3980 0.0000; neighbours 4 Al at 2.94 Å, 12 Hf at 3.13–4.18 Å, 1 Pt at 3.14 Å
Al ×2 at 0.3333 0.6667 0.5000; neighbours 9 Hf at 2.93 Å
Pt ×1 at 0.0000 0.0000 0.0000; neighbours 9 Hf at 2.69–3.14 Å, 2 Pt at 3.34 Å
Volume 180.0 Å³ per formula unit, formation energy -0.510 eV/atom

### MgAlSbO4
Space group P1 (No. 1), 7 atoms in the conventional cell
Cell: a = 3.199 Å, b = 5.423 Å, c = 5.639 Å, α = 96.81 °, β = 104.50 °, γ = 103.35 °
Mg ×1 at 0.1839 0.4129 0.7729; neighbours 6 O at 2.06–2.20 Å
Al ×1 at 0.5580 0.5344 0.3830; neighbours 4 O at 1.76–1.79 Å
Sb ×1 at 0.9114 0.9504 0.0080; neighbours 3 O at 1.97–2.05 Å
O ×1 at 0.0037 0.3871 0.3922; neighbours 2 Al at 1.78 Å, 1 Mg at 2.06 Å
O ×1 at 0.4783 0.6714 0.1124; neighbours 1 Al at 1.76 Å, 1 Sb at 2.05 Å, 1 Mg at 2.09 Å
O ×1 at 0.6031 0.1718 0.8181; neighbours 1 Sb at 1.97 Å, 2 Mg at 2.07–2.10 Å
O ×1 at 0.7615 0.6776 0.7077; neighbours 1 Al at 1.79 Å, 1 Sb at 1.99 Å, 2 Mg at 2.19 Å
Volume 90.5 Å³ per formula unit, formation energy -2.453 eV/atom

### Li2NiV3O8
Space group Cm (No. 8), 28 atoms in the conventional cell
Cell: a = 11.782 Å, b = 3.943 Å, c = 6.381 Å, β = 106.10 °
Li ×2 at 0.9371 0.0000 0.6625; neighbours 5 O at 1.98–2.05 Å
Li ×2 at 0.5603 0.5000 0.3626; neighbours 5 O at 1.97–2.08 Å
V ×2 at 0.6052 0.0000 0.6940; neighbours 6 O at 1.75–2.04 Å
V ×2 at 0.8878 0.5000 0.2703; neighbours 6 O at 1.62–2.37 Å
V ×2 at 0.7115 0.0000 0.2843; neighbours 6 O at 1.66–2.21 Å
Ni ×2 at 0.7843 0.5000 0.6871; neighbours 6 O at 1.98–2.13 Å
O ×2 at 0.8832 0.0000 0.3305; neighbours 3 V at 1.96–2.01 Å, 2 Li at 2.04 Å
O ×2 at 0.7604 0.0000 0.6443; neighbours 2 V at 1.94–2.21 Å, 2 Ni at 2.00 Å, 1 Li at 2.05 Å
O ×2 at 0.6579 0.0000 0.0149; neighbours 2 V at 1.66–1.97 Å
O ×2 at 0.5604 0.0000 0.3606; neighbours 3 V at 1.95–2.04 Å, 2 Li at 1.97 Å
O ×2 at 0.9523 0.5000 0.6574; neighbours 2 V at 1.75–2.37 Å, 2 Li at 1.98 Å, 1 Ni at 2.04 Å
O ×2 at 0.8552 0.5000 0.0065; neighbours 1 V at 1.62 Å, 1 Ni at 1.98 Å
O ×2 at 0.7330 0.5000 0.3402; neighbours 3 V at 1.99 Å, 1 Li at 2.08 Å, 1 Ni at 2.13 Å
O ×2 at 0.6117 0.5000 0.6849; neighbours 2 V at 1.97 Å, 2 Li at 1.98–2.02 Å, 1 Ni at 2.03 Å
Volume 142.4 Å³ per formula unit, formation energy -2.287 eV/atom